Crystal structures (computed, ±0.03 eV/atom)

Li5LaO4
Space group P4_2/nmc (No. 137), 80 atoms in the conventional cell, origin choice 2
Cell: a = 13.619 Å, c = 4.776 Å
Li ×8 at 0.0073 0.9927 0.7500; neighbours 4 O at 1.90–1.99 Å
Li ×16 at 0.3605 0.1076 0.3245; neighbours 4 O at 1.92–2.25 Å
Li ×8 at 0.6205 0.1205 0.7500; neighbours 4 O at 2.06 Å
Li ×4 at 0.2500 0.2500 0.8409; neighbours 4 O at 1.99–2.03 Å
Li ×2 at 0.7500 0.2500 0.2500; neighbours 4 O at 2.03 Å
Li ×2 at 0.7500 0.2500 0.7500; neighbours 4 O at 1.84 Å
La ×8 at 0.7500 0.0251 0.1959; neighbours 4 O at 2.23–2.37 Å
O ×16 at 0.1108 0.0116 0.0401; neighbours 5 Li at 1.90–2.06 Å, 1 La at 2.26 Å
O ×8 at 0.2500 0.1313 0.5855; neighbours 6 Li at 1.98–2.25 Å, 1 La at 2.37 Å
O ×8 at 0.7500 0.1385 0.5315; neighbours 4 Li at 1.84–2.06 Å, 1 La at 2.23 Å
Volume 110.7 Å³ per formula unit, formation energy -2.397 eV/atom

Li2La4O7
Space group P1 (No. 1), 13 atoms in the conventional cell
Cell: a = 6.037 Å, b = 6.354 Å, c = 6.819 Å, α = 80.33 °, β = 67.17 °, γ = 62.47 °
Li ×1 at 0.8289 0.5720 0.0187; neighbours 4 O at 1.89–2.38 Å
Li ×1 at 0.2537 0.5343 0.9994; neighbours 3 O at 1.88–1.96 Å
La ×1 at 0.8298 0.0302 0.7819; neighbours 5 O at 2.28–2.54 Å
La ×1 at 0.1434 0.9817 0.2223; neighbours 5 O at 2.28–2.53 Å
La ×1 at 0.6815 0.6757 0.4763; neighbours 7 O at 2.39–2.87 Å
La ×1 at 0.3329 0.3457 0.4910; neighbours 6 O at 2.37–2.64 Å
O ×1 at 0.9122 0.6116 0.7217; neighbours 1 Li at 1.89 Å, 3 La at 2.37–2.54 Å
O ×1 at 0.1044 0.3612 0.2251; neighbours 2 Li at 1.91–2.38 Å, 3 La at 2.31–2.64 Å
O ×1 at 0.9363 0.8409 0.0734; neighbours 2 Li at 1.96–2.21 Å, 3 La at 2.30–2.87 Å
O ×1 at 0.5042 0.4203 0.7265; neighbours 1 Li at 1.88 Å, 3 La at 2.42–2.44 Å
O ×1 at 0.4923 0.6044 0.2361; neighbours 1 Li at 1.94 Å, 3 La at 2.37–2.52 Å
O ×1 at 0.7474 0.0183 0.4779; neighbours 4 La at 2.28–2.39 Å
O ×1 at 0.2332 0.0035 0.5497; neighbours 4 La at 2.28–2.53 Å
Volume 213.8 Å³ per formula unit, formation energy -3.130 eV/atom

LiLa2OsO6
Space group P2_1/c (No. 14), 20 atoms in the conventional cell
Cell: a = 5.529 Å, b = 5.677 Å, c = 9.563 Å, β = 125.13 °
Li ×2 at 0.5000 0.0000 0.0000; neighbours 6 O at 2.06–2.12 Å
La ×4 at 0.2609 0.0514 0.2510; neighbours 10 O at 2.41–3.29 Å
Os ×2 at 0.0000 0.5000 0.0000; neighbours 6 O at 1.96 Å
O ×4 at 0.7610 0.2830 0.4558; neighbours 1 Os at 1.97 Å, 1 Li at 2.12 Å, 3 La at 2.44–2.74 Å
O ×4 at 0.1622 0.0208 0.7432; neighbours 1 Os at 1.96 Å, 1 Li at 2.06 Å, 4 La at 2.41–3.29 Å
O ×4 at 0.3267 0.3030 0.0419; neighbours 1 Os at 1.96 Å, 1 Li at 2.12 Å, 3 La at 2.43–2.72 Å
Volume 122.7 Å³ per formula unit, formation energy -2.701 eV/atom

LiLa2ReO6
Space group P2_1/c (No. 14), 20 atoms in the conventional cell
Cell: a = 5.566 Å, b = 5.718 Å, c = 9.507 Å, β = 125.20 °
Li ×2 at 0.5000 0.5000 0.5000; neighbours 6 O at 2.07–2.16 Å
La ×4 at 0.7340 0.5545 0.2473; neighbours 10 O at 2.40–3.33 Å
Re ×2 at 0.0000 0.5000 0.0000; neighbours 6 O at 1.94–2.01 Å
O ×4 at 0.2346 0.7205 0.5448; neighbours 1 Re at 1.95 Å, 1 Li at 2.16 Å, 3 La at 2.45–2.75 Å
O ×4 at 0.6643 0.8020 0.4549; neighbours 1 Re at 2.01 Å, 1 Li at 2.11 Å, 3 La at 2.40–2.70 Å
O ×4 at 0.8437 0.9797 0.2579; neighbours 1 Re at 1.94 Å, 1 Li at 2.07 Å, 4 La at 2.42–3.33 Å
Volume 123.6 Å³ per formula unit, formation energy -2.849 eV/atom

LiLaSO
Space group P4/nmm (No. 129), 8 atoms in the conventional cell, origin choice 2
Cell: a = 3.987 Å, c = 8.697 Å
Li ×2 at 0.7500 0.2500 0.5000; neighbours 4 S at 2.44 Å
La ×2 at 0.2500 0.2500 0.8566; neighbours 4 O at 2.35 Å, 4 S at 3.29 Å
S ×2 at 0.7500 0.7500 0.6617; neighbours 4 Li at 2.44 Å, 4 La at 3.29 Å
O ×2 at 0.2500 0.7500 0.0000; neighbours 4 La at 2.35 Å
Volume 69.1 Å³ per formula unit, formation energy -2.743 eV/atom

Li9La12Sn8O48
Space group I-4 (No. 82), 154 atoms in the conventional cell
Cell: a = 13.233 Å, c = 12.901 Å
Li ×8 at 0.3727 0.7415 0.1471; neighbours 4 O at 1.86–2.28 Å
Li ×2 at 0.0000 0.0000 0.5000; neighbours 4 O at 1.95 Å
Li ×8 at 0.1133 0.2584 0.1441; neighbours 3 O at 1.88–2.02 Å
La ×4 at 0.0000 0.0000 0.2558; neighbours 8 O at 2.46–2.60 Å
La ×4 at 0.0000 0.5000 0.9986; neighbours 8 O at 2.46–2.59 Å
La ×8 at 0.1296 0.7505 0.1376; neighbours 8 O at 2.38–2.70 Å
La ×8 at 0.2526 0.6232 0.8757; neighbours 8 O at 2.45–2.61 Å
Sn ×8 at 0.0157 0.7654 0.3755; neighbours 6 O at 1.99–2.14 Å
Sn ×8 at 0.9835 0.7386 0.8693; neighbours 6 O at 1.99–2.09 Å
O ×8 at 0.1920 0.0185 0.2654; neighbours 1 Li at 1.94 Å, 1 Sn at 2.02 Å, 2 La at 2.47–2.56 Å
O ×8 at 0.1911 0.4715 0.9806; neighbours 1 Sn at 2.11 Å, 1 Li at 2.28 Å, 2 La at 2.55 Å
O ×8 at 0.1295 0.5619 0.1202; neighbours 1 Sn at 2.07 Å, 2 La at 2.46–2.51 Å
O ×8 at 0.6113 0.4481 0.6076; neighbours 1 Sn at 2.06 Å, 2 La at 2.51–2.65 Å
O ×8 at 0.2193 0.6572 0.6810; neighbours 1 Li at 1.86 Å, 1 Sn at 1.99 Å, 2 La at 2.41–2.59 Å
O ×8 at 0.7827 0.1375 0.5736; neighbours 1 Li at 2.05 Å, 1 Sn at 2.14 Å, 2 La at 2.59–2.65 Å
O ×8 at 0.3083 0.9693 0.9769; neighbours 1 Li at 2.02 Å, 1 Sn at 2.09 Å, 2 La at 2.59–2.70 Å
O ×8 at 0.3058 0.5169 0.2717; neighbours 1 Li at 1.88 Å, 1 Sn at 2.02 Å, 2 La at 2.38–2.60 Å
O ×8 at 0.9044 0.9356 0.5942; neighbours 1 Li at 1.95 Å, 1 Sn at 1.99 Å, 2 La at 2.46–2.48 Å
O ×8 at 0.3966 0.0579 0.1502; neighbours 1 Sn at 2.06 Å, 2 La at 2.48–2.61 Å
O ×8 at 0.2425 0.3790 0.5551; neighbours 1 Sn at 2.06 Å, 2 La at 2.49–2.51 Å
O ×8 at 0.7234 0.8438 0.6740; neighbours 1 Li at 1.88 Å, 1 Sn at 2.04 Å, 2 La at 2.45–2.48 Å
Volume 1129.5 Å³ per formula unit, formation energy -2.165 eV/atom

LiSrLaTi3O9
Space group P3m1 (No. 156), 15 atoms in the conventional cell
Cell: a = 5.460 Å, c = 6.760 Å
Sr ×1 at 0.3333 0.6667 0.3242; neighbours 12 O at 2.67–2.89 Å
Li ×1 at 0.6667 0.3333 0.8887; neighbours 3 O at 2.10 Å
La ×1 at 0.0000 0.0000 0.6677; neighbours 12 O at 2.59–2.78 Å
Ti ×1 at 0.6667 0.3333 0.4843; neighbours 6 O at 1.85–2.05 Å
Ti ×1 at 0.3333 0.6667 0.8401; neighbours 6 O at 1.92–1.95 Å
Ti ×1 at 0.0000 0.0000 0.1559; neighbours 6 O at 1.86–2.04 Å
O ×3 at 0.5014 0.4986 0.6809; neighbours 2 Ti at 1.92–2.05 Å, 1 Li at 2.10 Å, 2 La at 2.73 Å, 1 Sr at 2.89 Å
O ×3 at 0.1651 0.8349 0.0076; neighbours 2 Ti at 1.86–1.95 Å, 1 Sr at 2.67 Å, 1 La at 2.78 Å
O ×3 at 0.8398 0.1602 0.3578; neighbours 2 Ti at 1.85–2.04 Å, 1 La at 2.59 Å, 2 Sr at 2.74 Å
Volume 174.5 Å³ per formula unit, formation energy -3.347 eV/atom

Li5La3Ta2O12
Space group Ia-3d (No. 230), 176 atoms in the conventional cell
Cell: a = 12.966 Å
Li ×24 at 0.2500 0.1250 0.5000; neighbours 4 O at 2.05 Å
Li ×16 at 0.1250 0.1250 0.1250; neighbours 6 O at 2.12 Å
La ×24 at 0.5000 0.2500 0.3750; neighbours 8 O at 2.45–2.56 Å
Ta ×16 at 0.2500 0.2500 0.2500; neighbours 6 O at 2.01 Å
O ×96 at 0.0214 0.4455 0.1439; neighbours 1 Ta at 2.01 Å, 2 Li at 2.05–2.12 Å, 2 La at 2.45–2.56 Å
Volume 272.5 Å³ per formula unit, formation energy -2.802 eV/atom